## Polymorphs of Fe2TiO5 (calculated, ±5 kJ/mol)

1) Cmc2_1, 89.8 Å³ per formula unit, relative energy 0.0 kJ/mol
   Ti: 6 O at 1.81–2.13 Å
   Fe: 6 O at 1.89–2.21 Å
   O: 1 to 2 Ti at 1.81–2.13 Å, 2 to 3 Fe at 1.89–2.21 Å
2) C2/c, 82.3 Å³ per formula unit, relative energy 4.0 kJ/mol
   Ti: 6 O at 1.94–1.99 Å
   Fe: 6 O at 1.88–2.23 Å
   O: 1 to 2 Ti at 1.94–1.99 Å, 2 to 3 Fe at 1.88–2.23 Å
3) P1, 89.9 Å³ per formula unit, relative energy 1.6 kJ/mol
   Ti: 6 O at 1.81–2.18 Å
   Fe: 6 O at 1.87–2.28 Å
   O: 0 to 3 Ti at 1.81–2.18 Å, 1 to 4 Fe at 1.87–2.28 Å

## Polymorphs of FeTiO4 (±0.9 kcal/mol)

1) C222_1, 66.1 Å³ per formula unit, energy above the lowest 0.0 kcal/mol; a = 5.357 Å, b = 9.184 Å, c = 5.372 Å
   Ti: 6 O at 1.92–1.96 Å
   Fe: 6 O at 1.82–2.04 Å
   O: 1 to 2 Fe at 1.82–2.04 Å, 1 to 2 Ti at 1.92–1.96 Å
2) P1, 66.0 Å³ per formula unit, energy above the lowest 0.0 kcal/mol; a = 5.333 Å, b = 7.552 Å, c = 7.554 Å, α = 68.1 °, β = 79.9 °, γ = 69.4 °
   Ti: 6 O at 1.89–1.98 Å
   Fe: 6 O at 1.83–2.05 Å
   O: 1 to 2 Fe at 1.83–2.05 Å, 1 to 2 Ti at 1.89–1.98 Å
3) I-4m2, 65.6 Å³ per formula unit, energy above the lowest 1.3 kcal/mol; a = 3.781 Å, c = 9.173 Å
   Ti: 6 O at 1.93–1.96 Å
   Fe: 6 O at 1.89–1.92 Å
   O: 1 to 2 Fe at 1.89–1.92 Å, 1 to 2 Ti at 1.93–1.96 Å

## Polymorphs of Fe5TiO8 (±2 kcal/mol)

A) R-3m, 148.8 Å³ per formula unit, relative energy 0.0 kcal/mol; a = 5.952 Å, c = 14.554 Å
   Ti: 6 O at 1.99 Å
   Fe: 4 to 6 O at 1.88–2.12 Å
   O: 3 to 4 Fe at 1.88–2.12 Å, 0 to 1 Ti at 1.99 Å
B) P-1, 148.8 Å³ per formula unit, relative energy 0.2 kcal/mol; a = 5.948 Å, b = 5.948 Å, c = 24.516 Å, α = 83.1 °, β = 83.1 °, γ = 60.0 °
   Ti: 6 O at 1.96–2.01 Å
   Fe: 4 to 6 O at 1.88–2.13 Å
   O: 3 to 4 Fe at 1.88–2.13 Å, 0 to 1 Ti at 1.96–2.01 Å

## Polymorphs of MgFe4Ti2O8 (±7 meV/atom)

a) P1, 170.1 Å³ per formula unit, relative energy 0 meV/atom; a = 5.357 Å, b = 5.954 Å, c = 6.145 Å, α = 61.1 °, β = 83.2 °, γ = 89.9 °
   Mg: 6 O at 2.02–2.29 Å
   Ti: 6 O at 1.88–2.13 Å
   Fe: 3 to 6 O at 1.86–2.24 Å, 0 to 1 Fe at 2.65 Å
   O: 1 to 3 Fe at 1.86–2.24 Å, 1 to 2 Ti at 1.88–2.13 Å, 0 to 1 Mg at 2.02–2.29 Å

b) C2/m, 160.0 Å³ per formula unit, relative energy 65 meV/atom; a = 10.230 Å, b = 5.941 Å, c = 6.370 Å, β = 124.2 °
   Mg: 6 O at 2.14–2.22 Å
   Ti: 6 O at 1.98–2.23 Å
   Fe: 4 to 6 O at 1.86–2.21 Å
   O: 1 to 2 Ti at 1.98–2.23 Å, 2 to 3 Fe at 1.86–2.21 Å, 0 to 1 Mg at 2.14–2.22 Å

c) P-1, 158.5 Å³ per formula unit, relative energy 46 meV/atom; a = 5.958 Å, b = 5.960 Å, c = 5.986 Å, α = 82.0 °, β = 60.3 °, γ = 60.2 °
   Mg: 6 O at 2.01–2.14 Å
   Ti: 6 O at 1.96–2.17 Å, 0 to 2 Fe at 2.64 Å
   Fe: 6 O at 1.93–2.46 Å, 0 to 1 Ti at 2.64 Å
   O: 2 to 4 Fe at 1.93–2.46 Å, 1 to 2 Ti at 1.96–2.17 Å, 0 to 1 Mg at 2.01–2.14 Å

## Polymorphs of FeTi4P6O24 (±5 kcal/mol)

1) R32, 435.9 Å³ per formula unit, relative energy 0.0 kcal/mol
   Ti: 6 O at 1.85–2.04 Å
   Fe: 6 O at 2.15–2.17 Å
   P: 4 O at 1.50–1.55 Å
   O: 1 P at 1.50–1.55 Å, 1 Ti at 1.85–2.04 Å, 0 to 1 Fe at 2.15–2.17 Å
2) R-3, 431.9 Å³ per formula unit, relative energy 0.1 kcal/mol
   Ti: 6 O at 1.85–2.04 Å
   Fe: 6 O at 2.16 Å
   P: 4 O at 1.50–1.54 Å
   O: 1 P at 1.50–1.54 Å, 1 Ti at 1.85–2.04 Å, 0 to 1 Fe at 2.16 Å

## Polymorphs of NaLi3Fe2Ti2P6O24 (±7 meV/atom)

A) P1, 442.1 Å³ per formula unit, relative energy 11 meV/atom; a = 8.309 Å, b = 8.811 Å, c = 20.571 Å, α = 92.7 °, β = 90.0 °, γ = 118.1 °
   Na: 6 O at 2.37–2.80 Å
   Li: 4 O at 1.87–2.17 Å
   Ti: 6 O at 1.82–2.10 Å
   Fe: 6 O at 1.88–2.14 Å
   P: 4 O at 1.50–1.56 Å
   O: 1 P at 1.50–1.56 Å, 0 to 1 Li at 1.87–2.17 Å, 0 to 1 Ti at 1.82–2.10 Å, 0 to 1 Na at 2.37–2.80 Å, 0 to 1 Fe at 1.88–2.14 Å
B) R3, 440.8 Å³ per formula unit, relative energy 0 meV/atom; a = 8.298 Å, c = 22.178 Å
   Na: 6 O at 2.48–2.74 Å
   Li: 4 O at 1.98–2.10 Å
   Ti: 6 O at 1.85–2.03 Å
   Fe: 6 O at 1.95–2.05 Å
   P: 4 O at 1.51–1.55 Å
   O: 1 P at 1.51–1.55 Å, 0 to 1 Fe at 1.95–2.05 Å, 0 to 1 Li at 1.98–2.10 Å, 0 to 1 Ti at 1.85–2.03 Å, 0 to 1 Na at 2.48–2.74 Å